Crystal structures (computed, ±1.2 kcal/mol per atom)

### MgSi2
Space group P2/m (No. 10), 12 atoms in the conventional cell
Cell: a = 7.487 Å, b = 3.481 Å, c = 8.649 Å, β = 113.17 °
Mg ×2; neighbours 7 Si at 2.63–2.96 Å, 4 Mg at 3.10–3.48 Å
Mg ×2; neighbours 7 Si at 2.73–3.12 Å, 5 Mg at 2.93–3.48 Å
Si ×1; neighbours 4 Si at 2.52 Å, 6 Mg at 2.79–3.12 Å
Si ×2; neighbours 2 Si at 2.52 Å, 3 Mg at 2.63–2.80 Å
Si ×2; neighbours 4 Si at 2.49–2.52 Å, 4 Mg at 2.72–2.96 Å
Si ×2; neighbours 5 Si at 2.46–2.52 Å, 1 Mg at 2.96 Å
Si ×1; neighbours 6 Mg at 2.85–2.87 Å
Volume 51.8 Å³ per formula unit, formation energy 16 kcal/mol

### LiSmS2
Space group R-3m (No. 166), 12 atoms in the conventional cell
Cell: a = 3.968 Å, c = 18.322 Å
Li ×3; neighbours 6 S at 2.74 Å
Sm ×3; neighbours 6 S at 2.77 Å
S ×6; neighbours 3 Li at 2.74 Å, 3 Sm at 2.77 Å
Volume 83.3 Å³ per formula unit, formation energy -191 kcal/mol

### H6N4O9
Space group P2_1 (No. 4), 38 atoms in the conventional cell
Cell: a = 4.962 Å, b = 12.157 Å, c = 6.706 Å, β = 91.05 °
H ×2; neighbours 1 O at 0.97 Å
H ×2; neighbours 1 O at 0.98 Å
H ×2; neighbours 1 O at 0.97 Å
H ×2; neighbours 1 O at 1.00 Å
H ×2; neighbours 1 O at 0.98 Å
H ×2; neighbours 1 N at 1.03 Å
N ×2; neighbours 1 H at 1.03 Å
N ×2; neighbours 3 O at 1.40–1.42 Å
N ×2; neighbours 3 O at 1.19–1.37 Å
N ×2; neighbours 3 O at 1.21–1.34 Å
O ×2; neighbours 1 H at 0.97 Å, 1 N at 1.41 Å
O ×2; neighbours 1 H at 0.98 Å, 1 N at 1.40 Å
O ×2; neighbours 1 H at 0.97 Å, 1 N at 1.42 Å
O ×2; neighbours 1 N at 1.19 Å
O ×2; neighbours 1 H at 1.00 Å, 1 N at 1.34 Å
O ×2; neighbours 1 N at 1.22 Å
O ×2; neighbours 1 N at 1.22 Å
O ×2; neighbours 1 H at 0.98 Å, 1 N at 1.37 Å
O ×2; neighbours 1 N at 1.21 Å
Volume 202.2 Å³ per formula unit, formation energy -88 kcal/mol

### Na4La2Sn2Si3S3O24
Space group P1 (No. 1), 114 atoms in the conventional cell
Cell: a = 8.721 Å, b = 8.922 Å, c = 22.502 Å, α = 87.21 °, β = 88.60 °, γ = 62.87 °
Na: neighbours 5 to 8 O at 2.18–2.96 Å
La: neighbours 7 to 9 O at 2.21–3.34 Å
Si: neighbours 4 O at 1.57–1.68 Å
Sn: neighbours 6 O at 1.92–2.87 Å
S: neighbours 4 O at 1.43–1.54 Å
O: neighbours 0 to 1 Si at 1.57–1.68 Å, 0 to 2 La at 2.21–3.34 Å, 0 to 2 Na at 2.18–2.96 Å, 0 to 1 Sn at 1.92–2.87 Å, 0 to 1 S at 1.43–1.54 Å
Volume 518.8 Å³ per formula unit, formation energy -2109 kcal/mol